## Relaxed crystal structures (computed, from a machine-learned potential, ±0.07 eV per atom)

BeNi2Si
Space group P4/mmm (No. 123), 4 atoms in the conventional cell
Cell: a = 2.764 Å, c = 5.224 Å
Be ×1; neighbours 8 Ni at 2.34 Å
Si ×1; neighbours 8 Ni at 2.36 Å
Ni ×2; neighbours 4 Be at 2.34 Å, 4 Si at 2.36 Å, 6 Ni at 2.58–2.76 Å
Volume 39.9 Å³ per formula unit, formation energy -1.68 eV per formula unit

BeTiNi2
Space group Fm-3m (No. 225), 16 atoms in the conventional cell
Cell: a = 5.661 Å
Ti ×4; neighbours 8 Ni at 2.45 Å, 6 Be at 2.83 Å
Be ×4; neighbours 8 Ni at 2.45 Å, 6 Ti at 2.83 Å
Ni ×8; neighbours 4 Ti at 2.45 Å, 4 Be at 2.45 Å, 6 Ni at 2.83 Å
Volume 45.4 Å³ per formula unit, formation energy -1.49 eV per formula unit
Same arrangement of atoms: MgHo2Tc, Nb2MoW, YbPd2Sb, Zr2TcCu

Be15Zr6Ni8
Space group Fm-3m (No. 225), 116 atoms in the conventional cell
Cell: a = 11.008 Å
Zr ×24; neighbours 4 Ni at 2.66 Å, 9 Be at 2.78–3.20 Å, 4 Zr at 3.26 Å
Be ×32; neighbours 6 Be at 2.26 Å, 3 Ni at 2.34 Å, 3 Zr at 2.78 Å
Be ×24; neighbours 4 Be at 2.26 Å, 4 Ni at 2.39 Å, 4 Zr at 2.79 Å
Be ×4; neighbours 8 Ni at 2.36 Å, 6 Zr at 3.20 Å
Ni ×32; neighbours 7 Be at 2.34–2.39 Å, 3 Zr at 2.66 Å, 3 Ni at 2.72 Å
Volume 333.5 Å³ per formula unit, formation energy -11.20 eV per formula unit
Same arrangement of atoms: Be15Zr6Co8, Be15Hf6Co8, Be15Nb6Ni8, Be15Hf6Ni8

Be13Np
Space group Fm-3c (No. 226), 112 atoms in the conventional cell
Cell: a = 10.168 Å
Np ×8; neighbours 24 Be at 2.99 Å
Be ×8; neighbours 12 Be at 2.14 Å
Be ×96; neighbours 10 Be at 2.14–2.34 Å, 2 Np at 2.99 Å
Volume 131.4 Å³ per formula unit, formation energy -1.96 eV per formula unit
Same arrangement of atoms: Be13Ho, Be13Dy, KZn13, RbCd13

BeO2
Space group P-4 (No. 81), 12 atoms in the conventional cell
Cell: a = 3.657 Å, c = 9.482 Å
Be ×1; neighbours 4 O at 1.56 Å
Be ×1; neighbours 4 O at 1.61 Å
Be ×2; neighbours 4 O at 1.56–1.63 Å
O ×4; neighbours 1 O at 1.51 Å, 2 Be at 1.56–1.63 Å
O ×4; neighbours 1 O at 1.52 Å, 2 Be at 1.56–1.61 Å
Volume 31.7 Å³ per formula unit, formation energy -4.59 eV per formula unit

BeO2
Space group P1 (No. 1), 12 atoms in the conventional cell
Cell: a = 2.702 Å, b = 4.706 Å, c = 10.357 Å, α = 91.24 °, β = 94.57 °, γ = 93.53 °
Be ×1; neighbours 3 O at 1.55–1.58 Å
Be ×1; neighbours 3 O at 1.55–1.58 Å
Be ×1; neighbours 3 O at 1.52–1.58 Å
Be ×1; neighbours 4 O at 1.55–1.73 Å
O ×1; neighbours 3 Be at 1.55–1.58 Å
O ×1; neighbours 3 Be at 1.55–1.58 Å
O ×1; neighbours 1 O at 1.47 Å, 2 Be at 1.58–1.65 Å
O ×1; neighbours 3 Be at 1.52–1.55 Å
O ×1; neighbours 1 O at 1.21 Å
O ×1; neighbours 1 O at 1.45 Å, 2 Be at 1.63–1.73 Å
O ×1; neighbours 1 O at 1.21 Å
O ×1; neighbours 2 O at 1.45–1.47 Å
Volume 32.7 Å³ per formula unit, formation energy -5.32 eV per formula unit